Crystal structure (computed, ±5 kJ/mol per atom)

### YbAgGe
Space group P-62m (No. 189), 9 atoms in the conventional cell
Cell: a = 7.043 Å, c = 4.190 Å
Yb ×3 at 0.0000 0.5791 0.0000; neighbours 5 Ge at 2.96 Å, 6 Ag at 3.14–3.32 Å, 6 Yb at 3.65–4.19 Å
Ag ×3 at 0.2473 0.0000 0.5000; neighbours 4 Ge at 2.70–2.72 Å, 2 Ag at 3.02 Å, 6 Yb at 3.14–3.32 Å
Ge ×1 at 0.0000 0.0000 0.0000; neighbours 6 Ag at 2.72 Å, 3 Yb at 2.96 Å
Ge ×2 at 0.6667 0.3333 0.5000; neighbours 3 Ag at 2.70 Å, 6 Yb at 2.97 Å
Volume 60.0 Å³ per formula unit, formation energy -147 kJ/mol
Same arrangement of atoms: GdAgSi, TmMnGe, ErAgGe, HfOsGe

---

Crystal structures (±0.05 eV per atom)

### Yb2AgGe
Space group Fm-3m (No. 225), 16 atoms in the conventional cell
Cell: a = 7.168 Å
Yb ×8 at 0.7500 0.7500 0.2500; neighbours 4 Ag at 3.10 Å, 4 Ge at 3.10 Å, 6 Yb at 3.58 Å
Ag ×4 at 0.0000 0.0000 0.5000; neighbours 8 Yb at 3.10 Å
Ge ×4 at 0.5000 0.0000 0.5000; neighbours 8 Yb at 3.10 Å
Volume 92.1 Å³ per formula unit, formation energy -2.03 eV per formula unit

---

### AgH36N9S8I2O12
Space group Cc (No. 9), 272 atoms in the conventional cell
Cell: a = 16.710 Å, b = 18.559 Å, c = 12.481 Å, β = 132.02 °
Ag: neighbours 4 S at 2.56–2.57 Å
H: neighbours 1 N at 1.02 Å
S: neighbours 1 S at 2.01 Å, 0 to 1 Ag at 2.56–2.57 Å, 0 to 3 O at 1.46–1.48 Å
N: neighbours 4 H at 1.02 Å
O: neighbours 1 S at 1.46–1.48 Å
Volume 718.9 Å³ per formula unit, formation energy -47.61 eV per formula unit

---

### Ag2H3IO6
Space group R3 (No. 146), 36 atoms in the conventional cell
Cell: a = 5.924 Å, c = 12.768 Å
Ag ×3 at 0.0000 0.0000 0.3765; neighbours 6 O at 2.38–2.57 Å
Ag ×3 at 0.0000 0.0000 0.6116; neighbours 3 O at 2.35 Å
H ×9 at 0.4923 0.0250 0.4874; neighbours 1 O at 1.01 Å
I ×3 at 0.0000 0.0000 0.9996; neighbours 6 O at 1.83–1.93 Å
O ×9 at 0.0536 0.6350 0.5926; neighbours 1 I at 1.83 Å, 2 Ag at 2.35–2.57 Å
O ×9 at 0.9361 0.3522 0.4241; neighbours 1 H at 1.01 Å, 1 I at 1.93 Å, 1 Ag at 2.38 Å
Volume 129.3 Å³ per formula unit, formation energy -6.81 eV per formula unit

---

### Ag6H3IO6
Space group P1 (No. 1), 16 atoms in the conventional cell
Cell: a = 5.674 Å, b = 5.864 Å, c = 6.608 Å, α = 87.69 °, β = 66.68 °, γ = 82.42 °
Ag ×1 at 0.2600 0.4901 0.7041; neighbours 1 H at 1.87 Å, 3 O at 2.26–2.55 Å
Ag ×1 at 0.6736 0.5404 0.2905; neighbours 2 H at 1.86–1.93 Å, 2 O at 2.30–2.37 Å
Ag ×1 at 0.6901 0.7342 0.7882; neighbours 1 H at 1.79 Å, 4 O at 2.38–2.64 Å
Ag ×1 at 0.4250 0.0947 0.4041; neighbours 1 H at 1.90 Å, 3 O at 2.28–2.69 Å
Ag ×1 at 0.8438 0.2810 0.6025; neighbours 1 H at 1.88 Å, 4 O at 2.39–2.70 Å
Ag ×1 at 0.1270 0.6450 0.3561; neighbours 2 H at 1.85–1.96 Å, 2 O at 2.30–2.43 Å
H ×1 at 0.3593 0.4202 0.4059; neighbours 4 Ag at 1.85–1.90 Å
H ×1 at 0.4409 0.1450 0.9954; neighbours 1 O at 0.97 Å
H ×1 at 0.7704 0.5882 0.5325; neighbours 4 Ag at 1.79–1.96 Å
I ×1 at 0.0425 0.0086 0.9971; neighbours 6 O at 1.85–2.05 Å
O ×1 at 0.0869 0.9655 0.7045; neighbours 1 I at 1.87 Å, 3 Ag at 2.33–2.64 Å
O ×1 at 0.0391 0.0471 0.2757; neighbours 1 I at 1.86 Å, 3 Ag at 2.39–2.69 Å
O ×1 at 0.2222 0.7143 0.9887; neighbours 1 I at 1.88 Å, 3 Ag at 2.26–2.47 Å
O ×1 at 0.8995 0.3091 0.9845; neighbours 1 I at 1.85 Å, 3 Ag at 2.30–2.68 Å
O ×1 at 0.7210 0.8947 0.1010; neighbours 1 I at 1.88 Å, 3 Ag at 2.28–2.38 Å
O ×1 at 0.3988 0.1222 0.8692; neighbours 1 H at 0.97 Å, 1 I at 2.05 Å, 3 Ag at 2.55–2.70 Å
Volume 200.1 Å³ per formula unit, formation energy -3.62 eV per formula unit

---

### AgMgMoH4NS4
Space group C2 (No. 5), 24 atoms in the conventional cell
Cell: a = 10.691 Å, b = 6.562 Å, c = 7.565 Å, β = 134.88 °
Mg ×2 at 0.0000 0.9928 0.0000; neighbours 4 S at 2.47 Å
Ag ×2 at 0.0000 0.2491 0.5000; neighbours 4 S at 2.66 Å
Mo ×2 at 0.5000 0.2472 0.5000; neighbours 4 S at 2.30 Å
H ×4 at 0.9356 0.5712 0.0328; neighbours 1 N at 1.03 Å
H ×4 at 0.4033 0.9068 0.8392; neighbours 1 N at 1.03 Å
S ×4 at 0.7957 0.5401 0.1614; neighbours 1 Mo at 2.30 Å, 1 Mg at 2.48 Å, 1 Ag at 2.66 Å
S ×4 at 0.1336 0.9566 0.4295; neighbours 1 Mo at 2.30 Å, 1 Mg at 2.47 Å, 1 Ag at 2.66 Å
N ×2 at 0.0000 0.4890 0.0000; neighbours 4 H at 1.03 Å
Volume 188.0 Å³ per formula unit, formation energy -4.67 eV per formula unit

---

### AgMgWH4NS4
Space group C2 (No. 5), 24 atoms in the conventional cell
Cell: a = 10.525 Å, b = 6.704 Å, c = 7.411 Å, β = 133.76 °
Mg ×2 at 0.5000 0.5157 0.5000; neighbours 4 S at 2.46–2.52 Å
Ag ×2 at 0.5000 0.2104 0.0000; neighbours 4 S at 2.66 Å
H ×4 at 0.5670 0.9649 0.4692; neighbours 1 N at 1.04 Å
H ×4 at 0.4064 0.1280 0.3405; neighbours 1 N at 1.03 Å
W ×2 at 0.0000 0.2384 0.0000; neighbours 4 S at 2.29–2.32 Å
S ×4 at 0.7056 0.9306 0.3460; neighbours 1 W at 2.29 Å, 1 Mg at 2.52 Å, 1 Ag at 2.66 Å
S ×4 at 0.1294 0.0125 0.9312; neighbours 1 W at 2.32 Å, 1 Mg at 2.46 Å, 1 Ag at 2.68 Å
N ×2 at 0.5000 0.0467 0.5000; neighbours 4 H at 1.03 Å
Volume 188.8 Å³ per formula unit, formation energy -4.07 eV per formula unit

---

### AgHPNO2
Space group P2_1/c (No. 14), 72 atoms in the conventional cell
Cell: a = 11.662 Å, b = 7.804 Å, c = 9.934 Å, β = 107.33 °
Ag ×4 at 0.7564 0.4469 0.7324; neighbours 5 O at 2.37–2.67 Å
Ag ×4 at 0.8536 0.4223 0.4386; neighbours 3 O at 2.20–2.60 Å, 1 N at 2.26 Å
Ag ×4 at 0.5587 0.3490 0.3359; neighbours 4 O at 2.24–2.49 Å
P ×4 at 0.7363 0.0595 0.5817; neighbours 2 O at 1.50 Å, 2 N at 1.66 Å
P ×4 at 0.9187 0.7819 0.6306; neighbours 2 O at 1.49 Å, 2 N at 1.66–1.71 Å
P ×4 at 0.6735 0.7201 0.4492; neighbours 2 O at 1.50 Å, 2 N at 1.66–1.72 Å
H ×4 at 0.9466 0.0691 0.6490; neighbours 1 N at 1.02 Å
H ×4 at 0.8496 0.7524 0.3918; neighbours 1 N at 1.04 Å
H ×4 at 0.6391 0.8354 0.6420; neighbours 1 N at 1.03 Å
N ×4 at 0.8774 0.9849 0.6376; neighbours 1 H at 1.02 Å, 2 P at 1.66 Å
N ×4 at 0.8255 0.7028 0.4763; neighbours 1 H at 1.04 Å, 2 P at 1.71 Å, 1 Ag at 2.26 Å
N ×4 at 0.6571 0.8789 0.5527; neighbours 1 H at 1.03 Å, 2 P at 1.66 Å
O ×4 at 0.7052 0.1526 0.6983; neighbours 1 P at 1.50 Å, 3 Ag at 2.37–2.56 Å
O ×4 at 0.7205 0.1586 0.4477; neighbours 1 P at 1.50 Å, 3 Ag at 2.40–2.60 Å
O ×4 at 0.8950 0.6772 0.7464; neighbours 1 P at 1.50 Å, 1 Ag at 2.39 Å
O ×4 at 0.0435 0.7872 0.6191; neighbours 1 P at 1.49 Å, 2 Ag at 2.20–2.67 Å
O ×4 at 0.6303 0.5609 0.5028; neighbours 1 P at 1.50 Å, 2 Ag at 2.31–2.48 Å
O ×4 at 0.6243 0.7661 0.2964; neighbours 1 P at 1.50 Å, 1 Ag at 2.24 Å
Volume 71.9 Å³ per formula unit, formation energy -6.77 eV per formula unit

---

### AgH8P2N7SO2
Space group P2_1/c (No. 14), 84 atoms in the conventional cell
Cell: a = 10.170 Å, b = 9.049 Å, c = 11.757 Å, β = 111.80 °
Ag ×4 at 0.8118 0.8098 0.3013; neighbours 2 N at 2.12 Å
P ×4 at 0.7762 0.0995 0.4631; neighbours 4 N at 1.61–1.66 Å
P ×4 at 0.8075 0.0105 0.7249; neighbours 4 N at 1.54–1.70 Å
H ×4 at 0.8970 0.2797 0.3985; neighbours 1 N at 1.05 Å
H ×4 at 0.9887 0.1181 0.4428; neighbours 1 N at 1.01 Å
H ×4 at 0.0224 0.0140 0.8746; neighbours 1 N at 1.01 Å
H ×4 at 0.2085 0.7335 0.8698; neighbours 1 N at 1.01 Å
H ×4 at 0.6411 0.9885 0.8066; neighbours 1 N at 1.02 Å
H ×4 at 0.5682 0.0452 0.6594; neighbours 1 N at 1.02 Å
H ×4 at 0.5535 0.1923 0.4184; neighbours 1 N at 1.01 Å
H ×4 at 0.6315 0.2587 0.3192; neighbours 1 N at 1.02 Å
S ×4 at 0.7201 0.8131 0.5264; neighbours 2 O at 1.43–1.45 Å, 2 N at 1.60–1.63 Å
N ×4 at 0.7855 0.9216 0.4504; neighbours 1 P at 1.62 Å, 1 S at 1.63 Å, 1 Ag at 2.13 Å
N ×4 at 0.8137 0.8458 0.6670; neighbours 1 S at 1.60 Å, 1 P at 1.65 Å, 1 Ag at 2.12 Å
N ×4 at 0.8010 0.1262 0.6093; neighbours 1 H at 1.01 Å, 2 P at 1.66–1.70 Å
N ×4 at 0.8918 0.1661 0.4141; neighbours 2 H at 1.01–1.05 Å, 1 P at 1.61 Å
N ×4 at 0.9195 0.0406 0.8537; neighbours 1 H at 1.01 Å, 1 P at 1.54 Å
N ×4 at 0.6545 0.0488 0.7388; neighbours 2 H at 1.02 Å, 1 P at 1.66 Å
N ×4 at 0.6320 0.1852 0.3849; neighbours 2 H at 1.01 Å, 1 P at 1.61 Å
O ×4 at 0.5730 0.8539 0.4979; neighbours 1 S at 1.45 Å
O ×4 at 0.7438 0.6639 0.4982; neighbours 1 S at 1.43 Å
Volume 251.1 Å³ per formula unit, formation energy -7.49 eV per formula unit